Crystal structures (computed, ±0.03 eV/atom)

### Li3CoMnO5
Space group Cm (No. 8), 40 atoms in the conventional cell
Cell: a = 9.592 Å, b = 2.825 Å, c = 12.676 Å, β = 102.80 °
Li ×2 at 0.1972 0.5000 0.8900
Li ×2 at 0.0837 0.0000 0.7145
Li ×2 at 0.0037 0.5000 0.5114
Li ×2 at 0.9026 0.0000 0.2927
Li ×2 at 0.8024 0.5000 0.0986
Li ×2 at 0.3994 0.0000 0.8047
Mn ×2 at 0.0014 0.0000 0.9964
Mn ×2 at 0.7051 0.5000 0.3955
Co ×2 at 0.2958 0.5000 0.6231
Co ×2 at 0.6020 0.0000 0.1974
O ×2 at 0.6373 0.0000 0.0557
O ×2 at 0.0488 0.0000 0.8695
O ×2 at 0.9397 0.5000 0.6451
O ×2 at 0.8368 0.0000 0.4318
O ×2 at 0.7367 0.5000 0.2468
O ×2 at 0.2405 0.5000 0.7461
O ×2 at 0.1611 0.0000 0.5286
O ×2 at 0.0688 0.5000 0.3413
O ×2 at 0.9685 0.0000 0.1496
O ×2 at 0.3685 0.0000 0.9612
Volume 83.7 Å³ per formula unit, formation energy −1.949 eV/atom

### Li3CoMnO5
Space group C2/m (No. 12), 40 atoms in the conventional cell
Cell: a = 23.845 Å, b = 2.840 Å, c = 5.185 Å, β = 91.38 °
Li ×4 at 0.8039 0.5000 0.0827
Li ×4 at 0.9098 0.0000 0.3324
Li ×2 at 0.0000 0.5000 0.5000
Li ×2 at 0.0000 0.0000 0.0000
Mn ×4 at 0.8011 0.0000 0.5888
Co ×4 at 0.9093 0.5000 0.8404
O ×4 at 0.7527 0.5000 0.7153
O ×4 at 0.8440 0.0000 0.8849
O ×4 at 0.9442 0.5000 0.1415
O ×4 at 0.5534 0.5000 0.3420
O ×4 at 0.6596 0.0000 0.5603
Volume 87.8 Å³ per formula unit, formation energy −1.888 eV/atom